## Tm3Th polymorphs (computed, from a machine-learned potential, ±0.6 kcal/mol)

a) P6_3/mmc, 122.1 Å³ per formula unit, relative energy 0.0 kcal/mol; a = 7.066 Å, c = 5.647 Å
   Tm (0.333, 0.166, 0.750): 8 Tm at 3.48–3.54 Å, 4 Th at 3.49–3.53 Å
   Th (0.667, 0.333, 0.250): 12 Tm at 3.49–3.53 Å, 6 Th at 4.96 Å
b) I4/mmm, 121.0 Å³ per formula unit, relative energy 0.5 kcal/mol; a = 4.959 Å, c = 9.846 Å
   Tm (0.000, 0.500, 0.250): 8 Tm at 3.49 Å, 4 Th at 3.49 Å
   Tm (0.000, 0.000, 0.500): 8 Tm at 3.49 Å, 6 Th at 3.51–4.92 Å
   Th (0.500, 0.500, 0.500): 14 Tm at 3.49–4.92 Å, 4 Th at 4.96 Å


## Tm4B6O15 polymorphs (±7 meV/atom)

A) C2/c, 231.0 Å³ per formula unit, energy above the lowest 0 meV/atom; a = 11.540 Å, b = 4.334 Å, c = 18.603 Å, β = 96.7 °
   Tm: 9 to 10 O at 2.20–3.07 Å
   B: 4 O at 1.42–1.53 Å
   O: 1 to 2 B at 1.42–1.53 Å, 1 to 3 Tm at 2.20–3.07 Å
B) R3, 356.1 Å³ per formula unit, energy above the lowest 145 meV/atom; a = 13.475 Å, c = 6.794 Å
   Tm: 6 to 7 O at 2.13–3.18 Å
   B: 3 O at 1.36–1.40 Å
   O: 1 to 2 B at 1.36–1.40 Å, 0 to 3 Tm at 2.13–3.18 Å


## Tm5Bi3 polymorphs

1) Pnma, 220.4 Å³ per formula unit, energy above the lowest 0 meV/atom; a = 8.052 Å, b = 9.331 Å, c = 11.735 Å
   Tm (0.023, 0.250, 0.008): 5 Bi at 3.10–3.17 Å, 10 Tm at 3.27–4.68 Å
   Tm (0.351, 0.250, 0.785): 5 Bi at 3.07–3.30 Å, 12 Tm at 3.40–4.68 Å
   Tm (0.186, 0.250, 0.282): 6 Bi at 3.06–3.35 Å, 12 Tm at 3.47–4.68 Å
   Tm (0.193, 0.065, 0.560): 5 Bi at 3.05–3.44 Å, 10 Tm at 3.27–4.62 Å
   Bi (0.404, 0.250, 0.044): 8 Tm at 3.05–3.30 Å
   Bi (0.064, 0.003, 0.825): 9 Tm at 3.14–3.44 Å

2) Pnma, 221.1 Å³ per formula unit, energy above the lowest 6 meV/atom; a = 11.711 Å, b = 9.319 Å, c = 8.102 Å
   Tm (0.065, 0.064, 0.812): 5 Bi at 3.03–3.51 Å, 10 Tm at 3.26–4.51 Å
   Tm (0.229, 0.250, 0.178): 6 Bi at 3.06–3.35 Å, 12 Tm at 3.49–4.67 Å
   Tm (0.005, 0.250, 0.482): 5 Bi at 3.08–3.17 Å, 10 Tm at 3.26–4.67 Å
   Tm (0.292, 0.250, 0.665): 5 Bi at 3.04–3.30 Å, 12 Tm at 3.39–4.67 Å
   Bi (0.472, 0.250, 0.395): 8 Tm at 3.03–3.35 Å
   Bi (0.324, 0.007, 0.939): 9 Tm at 3.14–3.51 Å


## Tm5Ir3 polymorphs (±5 kJ/mol)

a) P6_3/mcm, 174.4 Å³ per formula unit, relative energy 24.5 kJ/mol; a = 8.173 Å, c = 6.031 Å
   Tm (0.333, 0.667, 0.500): 6 Ir at 2.94 Å, 11 Tm at 3.02–4.72 Å
   Tm (0.258, 0.000, 0.750): 5 Ir at 2.81–3.20 Å, 10 Tm at 3.43–3.68 Å
   Ir (0.609, 0.000, 0.750): 9 Tm at 2.81–3.20 Å, 2 Ir at 3.50 Å
b) P4/ncc, 176.5 Å³ per formula unit, relative energy 0.0 kJ/mol; a = 10.698 Å, c = 6.170 Å; origin choice 2
   Tm (0.836, 0.540, 0.870): 5 Ir at 2.85–3.05 Å, 10 Tm at 3.34–3.96 Å
   Tm (0.750, 0.250, 0.000): 4 Ir at 2.80 Å, 10 Tm at 3.08–3.96 Å
   Ir (0.904, 0.096, 0.750): 8 Tm at 2.80–3.05 Å
   Ir (0.750, 0.750, 0.617): 8 Tm at 2.86–2.89 Å, 2 Ir at 3.08 Å


## TmAgTe2 polymorphs (±0.6 kcal/mol)

A) P-42_1m, 112.2 Å³ per formula unit, energy above the lowest 0.0 kcal/mol; a = 7.021 Å, c = 4.552 Å
   Tm (0.500, 0.000, 0.302): 6 Te at 2.99–3.07 Å, 4 Ag at 3.62 Å, 2 Tm at 4.55 Å
   Ag (0.000, 0.000, 0.500): 4 Te at 2.85 Å, 4 Tm at 3.62 Å
   Te (0.702, 0.202, 0.791): 2 Ag at 2.85 Å, 3 Tm at 2.99–3.07 Å

B) P-3m1, 110.2 Å³ per formula unit, energy above the lowest 1.3 kcal/mol; a = 4.291 Å, c = 6.912 Å
   Tm (0.000, 0.000, 0.000): 6 Te at 3.03 Å, 2 Ag at 3.46 Å, 6 Tm at 4.29 Å
   Ag (0.000, 0.000, 0.500): 6 Te at 3.01 Å, 2 Tm at 3.46 Å
   Te (0.667, 0.333, 0.748): 3 Ag at 3.01 Å, 3 Tm at 3.03 Å

C) P3m1, 121.8 Å³ per formula unit, energy above the lowest 3.2 kcal/mol; a = 4.390 Å, c = 7.300 Å
   Tm (0.667, 0.333, 0.982): 6 Te at 2.99–3.09 Å, 3 Ag at 3.92 Å, 6 Tm at 4.39 Å
   Ag (0.333, 0.667, 0.391): 4 Te at 2.72–2.82 Å, 3 Tm at 3.92 Å
   Te (0.333, 0.667, 0.764): 1 Ag at 2.72 Å, 3 Tm at 2.99 Å
   Te (0.000, 0.000, 0.223): 3 Ag at 2.82 Å, 3 Tm at 3.09 Å


## TmAl3 polymorphs

a) P6_3/mmc, 74.5 Å³ per formula unit, relative energy 1.9 kcal/mol; a = 6.093 Å, c = 4.632 Å
   Tm (0.333, 0.667, 0.750): 12 Al at 3.01–3.05 Å, 8 Tm at 4.21–4.63 Å
   Al (0.849, 0.698, 0.750): 6 Al at 2.76–2.81 Å, 4 Tm at 3.01–3.05 Å

b) Pm-3m, 73.4 Å³ per formula unit, relative energy 0.0 kcal/mol; a = 4.188 Å
   Tm (0.000, 0.000, 0.000): 12 Al at 2.96 Å, 6 Tm at 4.19 Å
   Al (0.000, 0.500, 0.500): 8 Al at 2.96 Å, 4 Tm at 2.96 Å